# JSn3 in Pm-3m (No. 221): J = La, Pr, Nd, Sm, Ho, Er and Yb (calculated, ±5 kJ/mol per atom)

- LaSn3: a 4.742 Å, volume per formula unit 106.6 Å³, J–Sn distance 3.35 Å, formation energy -246 kJ/mol
- PrSn3: a 4.688 Å, volume per formula unit 103.0 Å³, J–Sn distance 3.31 Å, formation energy -244 kJ/mol
- NdSn3: a 4.678 Å, volume per formula unit 102.4 Å³, J–Sn distance 3.31 Å, formation energy -238 kJ/mol
- SmSn3: a 4.663 Å, volume per formula unit 101.4 Å³, J–Sn distance 3.30 Å, formation energy -229 kJ/mol
- HoSn3: a 4.629 Å, volume per formula unit 99.2 Å³, J–Sn distance 3.27 Å, formation energy -197 kJ/mol
- ErSn3: a 4.623 Å, volume per formula unit 98.8 Å³, J–Sn distance 3.27 Å, formation energy -188 kJ/mol
- YbSn3: a 4.656 Å, volume per formula unit 100.9 Å³, J–Sn distance 3.29 Å, formation energy -183 kJ/mol


# LSn3 in Amm2 (No. 38): L = Gd, Tb, Dy, Ho, Er and Tm (±0.05 eV per atom)

{"compound": "GdSn3", "a (Å)": "4.399", "b (Å)": "4.388", "c (Å)": "21.765", "L–Sn distance (Å)": "3.11", "energy of formation (eV per formula unit)": "-1.85"}
{"compound": "TbSn3", "a (Å)": "4.386", "b (Å)": "4.373", "c (Å)": "21.683", "L–Sn distance (Å)": "3.10", "energy of formation (eV per formula unit)": "-1.83"}
{"compound": "DySn3", "a (Å)": "4.376", "b (Å)": "4.365", "c (Å)": "21.674", "L–Sn distance (Å)": "3.09", "energy of formation (eV per formula unit)": "-1.80"}
{"compound": "HoSn3", "a (Å)": "4.364", "b (Å)": "4.360", "c (Å)": "21.656", "L–Sn distance (Å)": "3.09", "energy of formation (eV per formula unit)": "-1.79"}
{"compound": "ErSn3", "a (Å)": "4.349", "b (Å)": "4.351", "c (Å)": "21.650", "L–Sn distance (Å)": "3.08", "energy of formation (eV per formula unit)": "-1.74"}
{"compound": "TmSn3", "a (Å)": "4.347", "b (Å)": "4.348", "c (Å)": "21.616", "L–Sn distance (Å)": "3.08", "energy of formation (eV per formula unit)": "-1.66"}